# Relaxed crystal structures (computed, ±0.03 eV per atom)

### Ca2I4O13
Space group P-1 (No. 2), 38 atoms in the conventional cell
Cell: a = 6.563 Å, b = 7.029 Å, c = 14.413 Å, α = 96.41 °, β = 96.81 °, γ = 113.89 °
Ca ×2 at 0.5849 0.3622 0.1018
Ca ×2 at 0.6315 0.1000 0.3953
I ×2 at 0.7649 0.4173 0.8513
I ×2 at 0.9448 0.1069 0.6502
I ×2 at 0.8571 0.9907 0.1170
I ×2 at 0.3391 0.5078 0.3870
O ×2 at 0.6220 0.0346 0.1555
O ×2 at 0.1037 0.5497 0.3269
O ×2 at 0.7071 0.3309 0.2715
O ×2 at 0.9514 0.3913 0.0996
O ×2 at 0.9766 0.1137 0.3579
O ×2 at 0.3397 0.4133 0.2046
O ×2 at 0.2739 0.9922 0.2800
O ×2 at 0.3667 0.5702 0.0478
O ×2 at 0.2569 0.9709 0.4592
O ×2 at 0.8139 0.7457 0.1597
O ×2 at 0.5632 0.7450 0.3674
O ×2 at 0.2494 0.0875 0.0088
O ×2 at 0.6786 0.4208 0.4901
Volume 297.2 Å³ per formula unit, formation energy -17.84 eV per formula unit

---

### SmMo6Se4S4
Space group P1 (No. 1), 15 atoms in the conventional cell
Cell: a = 6.547 Å, b = 6.609 Å, c = 6.649 Å, α = 90.36 °, β = 93.15 °, γ = 90.01 °
Sm ×1 at 0.0078 0.9444 0.9561
Mo ×1 at 0.4348 0.7718 0.4245
Mo ×1 at 0.5747 0.4470 0.2363
Mo ×1 at 0.7719 0.5841 0.5692
Mo ×1 at 0.5626 0.2347 0.5823
Mo ×1 at 0.4256 0.5643 0.7733
Mo ×1 at 0.2248 0.4249 0.4374
Se ×1 at 0.3574 0.1250 0.2417
Se ×1 at 0.7677 0.3732 0.8926
Se ×1 at 0.7612 0.7811 0.2476
Se ×1 at 0.2372 0.2357 0.7627
S ×1 at 0.8652 0.2694 0.3871
S ×1 at 0.6265 0.8765 0.7444
S ×1 at 0.2511 0.6247 0.1251
S ×1 at 0.1315 0.7431 0.6196
Volume 287.2 Å³ per formula unit, formation energy -13.91 eV per formula unit

---

### TiO2
Space group Pnma (No. 62), 48 atoms in the conventional cell
Cell: a = 17.381 Å, b = 2.952 Å, c = 10.613 Å
Ti ×4 at 0.1006 0.2500 0.2179
Ti ×4 at 0.1722 0.7500 0.4985
Ti ×4 at 0.9224 0.7500 0.3052
Ti ×4 at 0.1448 0.7500 0.9784
O ×4 at 0.0814 0.2500 0.0287
O ×4 at 0.2784 0.7500 0.4581
O ×4 at 0.1421 0.2500 0.3840
O ×4 at 0.1628 0.7500 0.1687
O ×4 at 0.9348 0.2500 0.4171
O ×4 at 0.1095 0.7500 0.8113
O ×4 at 0.0261 0.7500 0.2500
O ×4 at 0.1821 0.2500 0.6124
Volume 34.0 Å³ per formula unit, formation energy -9.62 eV per formula unit

---

### Mn3Cr3W2O16
Space group P1 (No. 1), 24 atoms in the conventional cell
Cell: a = 5.726 Å, b = 5.733 Å, c = 8.889 Å, α = 91.02 °, β = 90.13 °, γ = 118.62 °
Mn ×1 at 0.8709 0.9115 0.2181
Mn ×1 at 0.6395 0.5672 0.7268
Mn ×1 at 0.1388 0.5676 0.7082
Cr ×1 at 0.8658 0.4412 0.2095
Cr ×1 at 0.3610 0.4315 0.2247
Cr ×1 at 0.1190 0.0877 0.7237
W ×1 at 0.6285 0.0714 0.4780
W ×1 at 0.3749 0.9291 0.9871
O ×1 at 0.8039 0.3958 0.5999
O ×1 at 0.5505 0.7875 0.3347
O ×1 at 0.6834 0.0872 0.0834
O ×1 at 0.9990 0.7512 0.3278
O ×1 at 0.9939 0.2263 0.8392
O ×1 at 0.3221 0.4110 0.6144
O ×1 at 0.0014 0.2437 0.3266
O ×1 at 0.5486 0.2696 0.3366
O ×1 at 0.1919 0.0800 0.1027
O ×1 at 0.8206 0.9400 0.5903
O ×1 at 0.4541 0.7327 0.8384
O ×1 at 0.9901 0.7453 0.8241
O ×1 at 0.3274 0.9307 0.5754
O ×1 at 0.6809 0.5971 0.1077
O ×1 at 0.4368 0.1868 0.8428
O ×1 at 0.1973 0.6081 0.0957
Volume 256.1 Å³ per formula unit, formation energy -48.32 eV per formula unit